Crystal structures (computed, ±0.05 eV/atom)

### H6SiN2F4
Space group P2_1/c (No. 14), 26 atoms in the conventional cell
Cell: a = 5.047 Å, b = 7.062 Å, c = 6.770 Å, β = 95.53 °
Si ×2; neighbours 4 F at 1.67 Å, 2 N at 1.89 Å
H ×4; neighbours 1 N at 1.02 Å
H ×4; neighbours 1 N at 1.02 Å
H ×4; neighbours 1 N at 1.02 Å
N ×4; neighbours 3 H at 1.02 Å, 1 Si at 1.89 Å
F ×4; neighbours 1 Si at 1.67 Å
F ×4; neighbours 1 Si at 1.68 Å
Volume 120.1 Å³ per formula unit, formation energy -1.632 eV/atom

---

### H7SiN2F5
Space group Pc (No. 7), 30 atoms in the conventional cell
Cell: a = 6.129 Å, b = 6.885 Å, c = 8.652 Å, β = 134.83 °
Si ×2; neighbours 5 F at 1.67–1.69 Å, 1 N at 1.90 Å
H ×2; neighbours 1 N at 1.02 Å
H ×2; neighbours 1 N at 1.02 Å
H ×2; neighbours 1 N at 1.02 Å
H ×2; neighbours 1 N at 1.02 Å
H ×2; neighbours 1 N at 1.02 Å
H ×2; neighbours 1 N at 1.02 Å
H ×2; neighbours 1 N at 1.02 Å
N ×2; neighbours 4 H at 1.02 Å
N ×2; neighbours 3 H at 1.02 Å, 1 Si at 1.90 Å
F ×2; neighbours 1 Si at 1.67 Å
F ×2; neighbours 1 Si at 1.69 Å
F ×2; neighbours 1 Si at 1.68 Å
F ×2; neighbours 1 Si at 1.69 Å
F ×2; neighbours 1 Si at 1.69 Å
Volume 129.5 Å³ per formula unit, formation energy -1.691 eV/atom

---

### H12SiN4F4
Space group Cmce (No. 64), 84 atoms in the conventional cell
Cell: a = 6.991 Å, b = 7.985 Å, c = 13.190 Å
Si ×4; neighbours 4 F at 1.68 Å, 2 N at 1.88 Å
H ×16; neighbours 1 N at 1.02 Å
H ×8; neighbours 1 N at 1.04 Å
H ×8; neighbours 1 N at 1.02 Å
H ×16; neighbours 1 N at 1.01 Å
N ×8; neighbours 3 H at 1.02–1.04 Å, 1 Si at 1.88 Å
N ×8; neighbours 3 H at 1.01 Å
F ×16; neighbours 1 Si at 1.68 Å
Volume 184.1 Å³ per formula unit, formation energy -1.131 eV/atom

---

### SnH6N2F4
Space group P2_1/c (No. 14), 26 atoms in the conventional cell
Cell: a = 5.113 Å, b = 6.195 Å, c = 8.362 Å, β = 114.24 °
Sn ×2; neighbours 4 F at 1.96 Å, 2 N at 2.13 Å
H ×4; neighbours 1 N at 1.02 Å
H ×4; neighbours 1 N at 1.02 Å
H ×4; neighbours 1 N at 1.02 Å
N ×4; neighbours 3 H at 1.02 Å, 1 Sn at 2.13 Å
F ×4; neighbours 1 Sn at 1.96 Å
F ×4; neighbours 1 Sn at 1.97 Å
Volume 120.8 Å³ per formula unit, formation energy -1.345 eV/atom

---

### ZrSnH4NF7
Space group Pmna (No. 53), 56 atoms in the conventional cell
Cell: a = 8.403 Å, b = 6.032 Å, c = 12.370 Å
Zr ×4; neighbours 8 F at 2.03–2.25 Å
Sn ×4; neighbours 5 F at 2.10–2.33 Å
H ×8; neighbours 1 N at 1.03 Å
H ×8; neighbours 1 N at 1.02 Å
N ×4; neighbours 4 H at 1.02 Å
F ×4; neighbours 2 Zr at 2.18 Å
F ×4; neighbours 2 Zr at 2.07–2.25 Å
F ×4; neighbours 1 Zr at 2.03 Å
F ×4; neighbours 1 Zr at 2.11 Å, 1 Sn at 2.22 Å
F ×8; neighbours 1 Zr at 2.05 Å, 1 Sn at 2.30 Å
F ×4; neighbours 2 Sn at 2.10–2.33 Å
Volume 156.8 Å³ per formula unit, formation energy -2.354 eV/atom

---

### H2TeNF5
Space group P2_1 (No. 4), 18 atoms in the conventional cell
Cell: a = 5.174 Å, b = 8.842 Å, c = 5.197 Å, β = 112.90 °
Te ×2; neighbours 5 F at 1.83–1.85 Å, 1 N at 1.92 Å
H ×2; neighbours 1 N at 1.02 Å
H ×2; neighbours 1 N at 1.02 Å
N ×2; neighbours 2 H at 1.02 Å, 1 Te at 1.92 Å
F ×2; neighbours 1 Te at 1.84 Å
F ×2; neighbours 1 Te at 1.84 Å
F ×2; neighbours 1 Te at 1.83 Å
F ×2; neighbours 1 Te at 1.85 Å
F ×2; neighbours 1 Te at 1.85 Å
Volume 109.5 Å³ per formula unit, formation energy -1.429 eV/atom


Crystal structures (±1.5 kcal/mol per atom)

### Ti2H11N8F12
Space group P2_1 (No. 4), 66 atoms in the conventional cell
Cell: a = 7.571 Å, b = 9.560 Å, c = 9.347 Å, β = 92.85 °
Ti ×2; neighbours 6 F at 1.80–2.07 Å
Ti ×2; neighbours 6 F at 1.77–2.04 Å
H ×2; neighbours 1 N at 1.03 Å
H ×2; neighbours 1 N at 1.01 Å
H ×2; neighbours 1 N at 1.02 Å
H ×2; neighbours 1 N at 1.02 Å
H ×2; neighbours 1 N at 1.01 Å
H ×2; neighbours 1 F at 1.04 Å
H ×2; neighbours 1 N at 1.03 Å
H ×2; neighbours 1 N at 1.05 Å
H ×2; neighbours 1 N at 1.06 Å
H ×2; neighbours 1 N at 1.03 Å
H ×2; neighbours 1 N at 1.03 Å
N ×2; neighbours 1 N at 1.10 Å
N ×2; neighbours 1 N at 1.10 Å
N ×2; neighbours 1 N at 1.10 Å
N ×2; neighbours 1 N at 1.10 Å
N ×2; neighbours 2 H at 1.01 Å, 1 N at 1.31 Å
N ×2; neighbours 2 H at 1.01 Å, 1 N at 1.31 Å
N ×2; neighbours 3 H at 1.03–1.05 Å, 1 N at 1.44 Å
N ×2; neighbours 3 H at 1.03–1.06 Å, 1 N at 1.44 Å
F ×2; neighbours 1 Ti at 1.82 Å
F ×2; neighbours 1 Ti at 1.88 Å
F ×2; neighbours 1 Ti at 1.89 Å
F ×2; neighbours 1 Ti at 1.80 Å
F ×2; neighbours 1 Ti at 1.81 Å
F ×2; neighbours 1 H at 1.04 Å, 1 Ti at 2.07 Å
F ×2; neighbours 1 Ti at 1.84 Å
F ×2; neighbours 1 Ti at 1.90 Å
F ×2; neighbours 1 Ti at 1.90 Å
F ×2; neighbours 1 Ti at 1.80 Å
F ×2; neighbours 1 Ti at 1.77 Å
F ×2; neighbours 1 Ti at 2.04 Å
Volume 337.9 Å³ per formula unit, formation energy -1159 kcal/mol

---

### UH18N5F7
Space group P2_1/c (No. 14), 124 atoms in the conventional cell
Cell: a = 6.520 Å, b = 12.145 Å, c = 14.396 Å, β = 112.03 °
U ×4; neighbours 7 F at 2.20–2.34 Å, 1 N at 2.67 Å
H ×4; neighbours 1 N at 1.02 Å
H ×4; neighbours 1 N at 1.02 Å
H ×4; neighbours 1 N at 1.02 Å
H ×4; neighbours 1 N at 1.03 Å
H ×4; neighbours 1 N at 1.03 Å
H ×4; neighbours 1 N at 1.03 Å
H ×4; neighbours 1 N at 1.05 Å
H ×4; neighbours 1 N at 1.03 Å
H ×4; neighbours 1 N at 1.03 Å
H ×4; neighbours 1 N at 1.03 Å
H ×4; neighbours 1 N at 1.03 Å
H ×4; neighbours 1 N at 1.03 Å
H ×4; neighbours 1 N at 1.03 Å
H ×4; neighbours 1 N at 1.03 Å
H ×4; neighbours 1 N at 1.03 Å
H ×4; neighbours 1 N at 1.02 Å
H ×4; neighbours 1 N at 1.02 Å
H ×4; neighbours 1 N at 1.02 Å
N ×4; neighbours 3 H at 1.02 Å, 1 U at 2.67 Å
N ×4; neighbours 4 H at 1.03 Å
N ×4; neighbours 4 H at 1.03 Å
N ×4; neighbours 3 H at 1.02 Å
N ×4; neighbours 4 H at 1.03–1.05 Å
F ×4; neighbours 1 U at 2.28 Å
F ×4; neighbours 1 U at 2.27 Å
F ×4; neighbours 1 U at 2.34 Å
F ×4; neighbours 1 U at 2.25 Å
F ×4; neighbours 1 U at 2.24 Å
F ×4; neighbours 1 U at 2.20 Å
F ×4; neighbours 1 U at 2.27 Å
Volume 264.2 Å³ per formula unit, formation energy -911 kcal/mol

---

### UH12N5F4
Space group P4/ncc (No. 130), 88 atoms in the conventional cell
Cell: a = 9.062 Å, c = 10.801 Å
U ×4; neighbours 4 F at 2.19 Å, 4 N at 2.61 Å
H ×16; neighbours 1 N at 1.02 Å
H ×16; neighbours 1 N at 1.01 Å
H ×16; neighbours 1 N at 1.02 Å
N ×16; neighbours 3 H at 1.01 Å, 1 U at 2.61 Å
N ×4
F ×16; neighbours 1 U at 2.19 Å
Volume 221.7 Å³ per formula unit, formation energy -472 kcal/mol